## Relaxed crystal structure (computed, ±0.05 eV per atom)

### Mg14WCo
Space group P-6m2 (No. 187), 16 atoms in the conventional cell
Cell: a = 6.171 Å, c = 9.804 Å
Mg ×3 at 0.6667 0.8334 0.0000; neighbours 10 Mg at 3.04–3.09 Å, 2 Co at 3.09 Å
Mg ×3 at 0.6700 0.8350 0.5000; neighbours 10 Mg at 3.03–3.12 Å, 2 W at 3.09 Å
Mg ×6 at 0.8235 0.1765 0.2485; neighbours 10 Mg at 2.90–3.27 Å, 1 Co at 2.96 Å, 1 W at 2.98 Å
Mg ×2 at 0.3333 0.6667 0.2516; neighbours 12 Mg at 3.03–3.09 Å
Co ×1 at 0.6667 0.3333 0.0000; neighbours 12 Mg at 2.96–3.09 Å
W ×1 at 0.6667 0.3333 0.5000; neighbours 12 Mg at 2.98–3.09 Å
Volume 323.3 Å³ per formula unit, formation energy 3.34 eV per formula unit
Same arrangement of atoms: Mg14HfMn, RbMg14Sb, CaMg14Ga, NaMg14Sb

* * *

## Relaxed crystal structures (±5 kJ/mol per atom)

### Zr2CrFe3
Space group Amm2 (No. 38), 24 atoms in the conventional cell
Cell: a = 8.196 Å, b = 4.960 Å, c = 8.694 Å
Zr ×4 at 0.6897 0.5000 0.1657; neighbours 8 Fe at 2.91–2.94 Å, 4 Cr at 2.93–2.96 Å, 4 Zr at 3.05–3.11 Å
Zr ×4 at 0.8142 0.0000 0.3328; neighbours 10 Fe at 2.91–2.95 Å, 2 Cr at 2.94 Å, 4 Zr at 3.05–3.07 Å
Cr ×4 at 0.5000 0.2456 0.4168; neighbours 2 Cr at 2.44–2.52 Å, 4 Fe at 2.46–2.54 Å, 6 Zr at 2.93–2.96 Å
Fe ×2 at 0.5000 0.0000 0.1704; neighbours 4 Cr at 2.46–2.54 Å, 2 Fe at 2.53 Å, 6 Zr at 2.93 Å
Fe ×4 at 0.0000 0.2513 0.0835; neighbours 6 Fe at 2.47–2.51 Å, 6 Zr at 2.92–2.93 Å
Fe ×2 at 0.0000 0.5000 0.3330; neighbours 6 Fe at 2.50–2.51 Å, 6 Zr at 2.91–2.93 Å
Fe ×4 at 0.7494 0.5000 0.4995; neighbours 2 Cr at 2.51 Å, 4 Fe at 2.51–2.53 Å, 6 Zr at 2.91–2.95 Å
Volume 88.4 Å³ per formula unit, formation energy -106 kJ/mol

---

### Mg2EuAs2
Space group P-3m1 (No. 164), 5 atoms in the conventional cell
Cell: a = 4.378 Å, c = 7.281 Å
Eu ×1 at 0.0000 0.0000 0.0000; neighbours 6 As at 3.15 Å, 6 Mg at 3.69 Å, 6 Eu at 4.38 Å
Mg ×2 at 0.3333 0.6667 0.6303; neighbours 4 As at 2.65–2.71 Å, 3 Mg at 3.16 Å, 3 Eu at 3.69 Å
As ×2 at 0.3333 0.6667 0.2583; neighbours 4 Mg at 2.65–2.71 Å, 3 Eu at 3.15 Å
Volume 120.9 Å³ per formula unit, formation energy -552 kJ/mol

---

### CeSe2
Space group P-6m2 (No. 187), 12 atoms in the conventional cell
Cell: a = 4.116 Å, c = 24.351 Å
Ce ×1 at 0.0000 0.0000 0.0000; neighbours 6 Se at 2.89 Å
Ce ×1 at 0.6667 0.3333 0.5000; neighbours 6 Se at 2.89 Å
Ce ×2 at 0.0000 0.0000 0.2507; neighbours 6 Se at 2.82 Å
Se ×2 at 0.0000 0.0000 0.4321; neighbours 3 Ce at 2.89 Å
Se ×2 at 0.6667 0.3333 0.1878; neighbours 3 Ce at 2.83 Å
Se ×2 at 0.3333 0.6667 0.3131; neighbours 3 Ce at 2.82 Å
Se ×2 at 0.3333 0.6667 0.0678; neighbours 3 Ce at 2.89 Å
Volume 89.3 Å³ per formula unit, formation energy -445 kJ/mol